Crystal structure (calculated, ±0.03 eV per atom)

### La4Ge3S12
Space group R3c (No. 161), 114 atoms in the conventional cell
Cell: a = 19.382 Å, c = 8.063 Å
La ×18 at 0.8975 0.5613 0.1301; neighbours 9 S at 2.86–3.72 Å
La ×6 at 0.6667 0.3333 0.3329; neighbours 9 S at 2.90–3.37 Å
Ge ×18 at 0.5206 0.6536 0.5141; neighbours 4 S at 2.20–2.24 Å
S ×18 at 0.2090 0.6061 0.9151; neighbours 1 Ge at 2.24 Å, 3 La at 2.90 Å
S ×18 at 0.6037 0.6626 0.3182; neighbours 1 Ge at 2.20 Å, 3 La at 2.86–3.72 Å
S ×18 at 0.5333 0.7525 0.6704; neighbours 1 Ge at 2.20 Å, 3 La at 3.01–3.37 Å
S ×18 at 0.5109 0.5566 0.6718; neighbours 1 Ge at 2.20 Å, 3 La at 2.94–3.51 Å
Volume 437.2 Å³ per formula unit, formation energy -29.75 eV per formula unit
Same arrangement of atoms: Gd4Si3S12, Gd4Ge3S12, Nd4Si3S12, Ce4Ge3S12